# Relaxed crystal structures (calculated, ±0.05 eV per atom)

### Eu2SnSe5
Space group Pbam (No. 55), 16 atoms in the conventional cell
Cell: a = 7.999 Å, b = 11.658 Å, c = 4.085 Å
Eu ×4; neighbours 9 Se at 2.94–3.30 Å
Sn ×2; neighbours 6 Se at 2.66–2.72 Å
Se ×2; neighbours 4 Eu at 2.94 Å
Se ×4; neighbours 1 Sn at 2.66 Å, 4 Eu at 3.05 Å
Se ×4; neighbours 2 Sn at 2.72 Å, 3 Eu at 3.22–3.30 Å
Volume 190.5 Å³ per formula unit, formation energy -10.42 eV per formula unit

### HgSn3
Space group P6_3/mmc (No. 194), 8 atoms in the conventional cell
Cell: a = 6.538 Å, c = 5.487 Å
Sn ×6; neighbours 8 Sn at 3.27–3.33 Å, 4 Hg at 3.27–3.33 Å
Hg ×2; neighbours 12 Sn at 3.27–3.33 Å
Volume 101.6 Å³ per formula unit, formation energy 0.34 eV per formula unit